Relaxed crystal structure (computed, machine-learned potential, ±0.03 eV per atom)

### NaGaSiGeS2O12
Space group Cc (No. 9), 216 atoms in the conventional cell
Cell: a = 14.250 Å, b = 8.178 Å, c = 21.865 Å, β = 90.91 °
Na ×4 at 0.0340 0.9429 0.4997; neighbours 6 O at 2.29–2.86 Å
Na ×4 at 0.1622 0.4858 0.8357; neighbours 6 O at 2.25–2.80 Å
Na ×4 at 0.3463 0.9908 0.1697; neighbours 6 O at 2.29–2.75 Å
Ga ×4 at 0.4934 0.5067 0.6426; neighbours 6 O at 1.78–2.11 Å
Ga ×4 at 0.1566 0.4648 0.9804; neighbours 6 O at 1.80–2.08 Å
Ga ×4 at 0.3414 0.0142 0.3150; neighbours 6 O at 1.77–2.15 Å
Si ×4 at 0.0006 0.7131 0.2503; neighbours 4 O at 1.57–1.63 Å
Si ×4 at 0.0133 0.6527 0.5804; neighbours 4 O at 1.59–1.65 Å
Si ×4 at 0.1951 0.1295 0.9128; neighbours 4 O at 1.57–1.65 Å
Ge ×4 at 0.0084 0.9974 0.3492; neighbours 6 O at 1.74–2.01 Å
Ge ×4 at 0.1546 0.5004 0.6885; neighbours 6 O at 1.74–2.06 Å
Ge ×4 at 0.3298 0.9898 0.0197; neighbours 6 O at 1.72–2.11 Å
S ×4 at 0.3553 0.6341 0.2504; neighbours 4 O at 1.44–1.49 Å
S ×4 at 0.1426 0.1460 0.2446; neighbours 4 O at 1.44–1.49 Å
S ×4 at 0.1672 0.2274 0.5849; neighbours 4 O at 1.44–1.49 Å
S ×4 at 0.3022 0.6626 0.5875; neighbours 4 O at 1.45–1.48 Å
S ×4 at 0.3384 0.7005 0.9193; neighbours 4 O at 1.44–1.49 Å
S ×4 at 0.4774 0.1423 0.9145; neighbours 4 O at 1.47 Å
O ×4 at 0.0293 0.8125 0.3125; neighbours 1 Si at 1.63 Å, 1 Ge at 1.74 Å
O ×4 at 0.3946 0.5291 0.3002; neighbours 1 S at 1.49 Å, 1 Ge at 1.95 Å
O ×4 at 0.0737 0.1461 0.2954; neighbours 1 S at 1.49 Å, 1 Ge at 1.94 Å
O ×4 at 0.0047 0.1811 0.6905; neighbours 1 Si at 1.57 Å, 1 Ga at 1.78 Å
O ×4 at 0.0981 0.8873 0.6863; neighbours 1 S at 1.44 Å, 1 Ga at 2.01 Å
O ×4 at 0.3958 0.4008 0.6917; neighbours 1 S at 1.44 Å, 1 Ga at 1.97 Å
O ×4 at 0.1791 0.2982 0.6475; neighbours 1 S at 1.49 Å, 1 Ge at 1.92 Å
O ×4 at 0.0683 0.5765 0.6390; neighbours 1 Si at 1.62 Å, 1 Ge at 1.74 Å
O ×4 at 0.2589 0.5980 0.6437; neighbours 1 S at 1.48 Å, 1 Ge at 1.96 Å
O ×4 at 0.1368 0.6515 0.0411; neighbours 1 S at 1.44 Å, 1 Ga at 2.05 Å
O ×4 at 0.2661 0.4162 0.0325; neighbours 1 S at 1.45 Å, 1 Ga at 1.96 Å
O ×4 at 0.0700 0.3433 0.0184; neighbours 1 Si at 1.59 Å, 1 Ga at 1.80 Å, 1 Na at 2.43 Å
O ×4 at 0.3689 0.8178 0.9679; neighbours 1 S at 1.49 Å, 1 Ge at 1.89 Å
O ×4 at 0.2316 0.0520 0.9789; neighbours 1 Si at 1.65 Å, 1 Ge at 1.72 Å, 1 Na at 2.86 Å
O ×4 at 0.4187 0.1332 0.9692; neighbours 1 S at 1.47 Å, 1 Ge at 2.06 Å
O ×4 at 0.3131 0.2201 0.3619; neighbours 1 S at 1.45 Å, 1 Ga at 2.02 Å
O ×4 at 0.4543 0.9830 0.3687; neighbours 1 S at 1.47 Å, 1 Ga at 1.99 Å
O ×4 at 0.2694 0.8887 0.3609; neighbours 1 Si at 1.57 Å, 1 Ga at 1.77 Å
O ×4 at 0.4226 0.4035 0.4124; neighbours 1 S at 1.48 Å, 1 Ge at 2.01 Å, 1 Na at 2.48 Å
O ×4 at 0.4614 0.6935 0.3886; neighbours 1 S at 1.47 Å, 1 Ge at 1.94 Å
O ×4 at 0.0997 0.9834 0.4044; neighbours 1 Si at 1.65 Å, 1 Ge at 1.76 Å, 1 Na at 2.32 Å
O ×4 at 0.1011 0.0919 0.5856; neighbours 1 S at 1.46 Å, 1 Ga at 2.11 Å, 1 Na at 2.42 Å
O ×4 at 0.4803 0.3380 0.5895; neighbours 1 Si at 1.60 Å, 1 Ga at 1.81 Å, 1 Na at 2.29 Å
O ×4 at 0.4028 0.6358 0.5901; neighbours 1 S at 1.45 Å, 1 Ga at 2.01 Å
O ×4 at 0.0817 0.4279 0.7466; neighbours 1 Si at 1.63 Å, 1 Ge at 1.76 Å, 1 Na at 2.29 Å
O ×4 at 0.1798 0.6836 0.7435; neighbours 1 S at 1.49 Å, 1 Ge at 1.95 Å, 1 Na at 2.60 Å
O ×4 at 0.2543 0.4064 0.7478; neighbours 1 S at 1.48 Å, 1 Ge at 2.06 Å, 1 Na at 2.43 Å
O ×4 at 0.2586 0.6071 0.9388; neighbours 1 S at 1.44 Å, 1 Ga at 2.08 Å, 1 Na at 2.80 Å
O ×4 at 0.1729 0.3210 0.9177; neighbours 1 Si at 1.60 Å, 1 Ga at 1.82 Å, 1 Na at 2.25 Å
O ×4 at 0.0774 0.6226 0.9293; neighbours 1 S at 1.47 Å, 1 Ga at 2.04 Å, 1 Na at 2.64 Å
O ×4 at 0.2626 0.8351 0.0713; neighbours 1 S at 1.49 Å, 1 Ge at 1.96 Å, 1 Na at 2.75 Å
O ×4 at 0.2835 0.1594 0.0857; neighbours 1 S at 1.48 Å, 1 Ge at 2.11 Å, 1 Na at 2.45 Å
O ×4 at 0.4208 0.9677 0.0734; neighbours 1 Si at 1.65 Å, 1 Ge at 1.74 Å, 1 Na at 2.38 Å
O ×4 at 0.3998 0.1255 0.2554; neighbours 1 Si at 1.61 Å, 1 Ga at 1.80 Å, 1 Na at 2.29 Å
O ×4 at 0.3705 0.8068 0.2626; neighbours 1 S at 1.45 Å, 1 Ga at 2.09 Å, 1 Na at 2.55 Å
O ×4 at 0.2195 0.0339 0.2559; neighbours 1 S at 1.45 Å, 1 Ga at 2.15 Å, 1 Na at 2.66 Å
Volume 212.3 Å³ per formula unit, formation energy -35.85 eV per formula unit


Relaxed crystal structures (±0.05 eV/atom)

### Na8Ga2Si5Ge2SO24
Space group P1 (No. 1), 126 atoms in the conventional cell
Cell: a = 8.718 Å, b = 8.725 Å, c = 21.227 Å, α = 91.02 °, β = 90.26 °, γ = 119.80 °
Na: neighbours 6 to 9 O at 2.25–3.03 Å
Ga: neighbours 5 to 6 O at 1.82–2.33 Å
Si: neighbours 4 O at 1.59–1.66 Å
Ge: neighbours 5 to 6 O at 1.76–2.08 Å
S: neighbours 4 O at 1.45–1.48 Å
O: neighbours 0 to 1 Si at 1.59–1.66 Å, 0 to 1 Ga at 1.82–2.33 Å, 1 to 3 Na at 2.25–3.03 Å, 0 to 1 Ge at 1.76–2.08 Å, 0 to 1 S at 1.45–1.48 Å
Volume 466.9 Å³ per formula unit, formation energy −2.458 eV/atom

### NdGaGe2O7
Space group P2_1/c (No. 14), 44 atoms in the conventional cell
Cell: a = 7.203 Å, b = 6.575 Å, c = 12.819 Å, β = 117.50 °
Nd ×4 at 0.7624 0.3538 0.0250
Ga ×4 at 0.2132 0.6018 0.2316
Ge ×4 at 0.7862 0.6574 0.5435
Ge ×4 at 0.2984 0.0891 0.2200
O ×4 at 0.4101 0.1752 0.4807
O ×4 at 0.4326 0.6253 0.1944
O ×4 at 0.2058 0.9501 0.8711
O ×4 at 0.7815 0.1091 0.7205
O ×4 at 0.8470 0.8131 0.3148
O ×4 at 0.0080 0.3349 0.9208
O ×4 at 0.7481 0.5021 0.4227
Volume 134.6 Å³ per formula unit, formation energy −2.529 eV/atom

### Ni13Ga3Ge6
Space group P3_121 (No. 152), 66 atoms in the conventional cell
Cell: a = 7.841 Å, c = 14.973 Å
Ga ×3 at 0.4908 0.0000 0.8333
Ga ×6 at 0.3070 0.1929 0.9207
Ni ×3 at 0.0077 0.0000 0.3333
Ni ×3 at 0.4924 0.0000 0.3333
Ni ×3 at 0.9979 0.0000 0.8333
Ni ×6 at 0.5019 0.9966 0.9975
Ni ×6 at 0.4958 0.0031 0.1657
Ni ×6 at 0.6778 0.3417 0.2458
Ni ×6 at 0.3404 0.1801 0.4253
Ni ×6 at 0.3404 0.1658 0.7516
Ge ×6 at 0.6155 0.3078 0.0774
Ge ×6 at 0.3337 0.1672 0.2514
Ge ×6 at 0.3076 0.1158 0.5898
Volume 265.7 Å³ per formula unit, formation energy −0.393 eV/atom